Crystal structure (calculated, machine-learned potential, ±0.03 eV per atom)

Cu3P8S6Cl3
Space group Pnma (No. 62), 80 atoms in the conventional cell
Cell: a = 6.079 Å, b = 26.399 Å, c = 11.150 Å
Cu ×4 at 0.7058 0.7500 0.3540; neighbours 2 P at 2.24 Å, 2 Cl at 2.31 Å
Cu ×8 at 0.2909 0.4983 0.8569; neighbours 2 P at 2.25–2.29 Å, 2 Cl at 2.29–2.33 Å
P ×8 at 0.1493 0.4290 0.9529; neighbours 1 S at 2.08 Å, 2 P at 2.21–2.27 Å, 1 Cu at 2.29 Å
P ×8 at 0.4118 0.1796 0.5539; neighbours 3 S at 2.09 Å, 1 Cu at 2.24 Å
P ×8 at 0.3315 0.6068 0.6373; neighbours 1 S at 2.09 Å, 2 P at 2.25–2.27 Å
P ×8 at 0.6427 0.5704 0.5710; neighbours 1 S at 2.09 Å, 2 P at 2.21–2.25 Å, 1 Cu at 2.25 Å
S ×8 at 0.6650 0.3695 0.0091; neighbours 2 P at 2.09 Å
S ×8 at 0.6137 0.3165 0.4008; neighbours 2 P at 2.09 Å
S ×8 at 0.9077 0.6309 0.1645; neighbours 2 P at 2.08 Å
Cl ×8 at 0.6647 0.0091 0.8394; neighbours 2 Cu at 2.29–2.33 Å
Cl ×4 at 0.4148 0.2500 0.8427; neighbours 2 Cu at 2.31 Å
Volume 447.3 Å³ per formula unit, formation energy -7.45 eV per formula unit

Crystal structures (±1.2 kcal/mol per atom)

ZnLaFeSnO6
Space group F-43m (No. 216), 40 atoms in the conventional cell
Cell: a = 7.859 Å
La ×4 at 0.5000 0.5000 0.0000; neighbours 12 O at 2.78 Å
Zn ×4 at 0.5000 0.0000 0.0000
Fe ×4 at 0.7500 0.7500 0.2500; neighbours 6 O at 1.94 Å
Sn ×4 at 0.7500 0.7500 0.7500; neighbours 6 O at 1.99 Å
O ×24 at 0.4970 0.7500 0.7500; neighbours 1 Fe at 1.94 Å, 1 Sn at 1.99 Å, 2 La at 2.78 Å
Volume 121.4 Å³ per formula unit, formation energy -453 kcal/mol

---

YBO3
Space group Ama2 (No. 40), 20 atoms in the conventional cell
Cell: a = 8.530 Å, b = 6.445 Å, c = 4.226 Å
Y ×4 at 0.5000 0.0000 0.9466; neighbours 8 O at 2.23–2.73 Å
B ×4 at 0.7500 0.1359 0.3690; neighbours 3 O at 1.36–1.38 Å
O ×8 at 0.6036 0.1691 0.5008; neighbours 1 B at 1.38 Å, 3 Y at 2.32–2.73 Å
O ×4 at 0.7500 0.5670 0.5642; neighbours 1 B at 1.36 Å, 2 Y at 2.23 Å
Volume 58.1 Å³ per formula unit, formation energy -394 kcal/mol

---

Ca2CeO4
Space group Pbca (No. 61), 28 atoms in the conventional cell
Cell: a = 5.923 Å, b = 6.094 Å, c = 11.801 Å
Ca ×8 at 0.5140 0.0600 0.8404; neighbours 6 O at 2.26–2.86 Å
Ce ×4 at 0.5000 0.0000 0.5000; neighbours 6 O at 2.20–2.27 Å
O ×8 at 0.6213 0.4345 0.8268; neighbours 1 Ce at 2.20 Å, 3 Ca at 2.26–2.37 Å
O ×8 at 0.6812 0.3161 0.5443; neighbours 2 Ce at 2.26 Å, 3 Ca at 2.32–2.86 Å
Volume 106.5 Å³ per formula unit, formation energy -548 kcal/mol

---

BaZnSb2
Space group Imm2 (No. 44), 16 atoms in the conventional cell
Cell: a = 4.431 Å, b = 23.642 Å, c = 4.490 Å
Ba ×4 at 0.0000 0.6163 0.0068; neighbours 8 Sb at 3.51–3.57 Å, 4 Zn at 3.86–3.88 Å, 4 Ba at 4.43–4.49 Å
Zn ×4 at 0.5000 0.7498 0.0075; neighbours 4 Sb at 2.74–2.76 Å, 4 Ba at 3.86–3.88 Å
Sb ×4 at 0.0000 0.8181 0.0077; neighbours 4 Zn at 2.74–2.76 Å, 4 Ba at 3.51 Å
Sb ×2 at 0.5000 0.5000 0.9411; neighbours 2 Sb at 2.93 Å, 4 Ba at 3.54 Å
Sb ×2 at 0.5000 0.0000 0.0143; neighbours 2 Sb at 2.93 Å, 4 Ba at 3.53–3.57 Å
Volume 117.6 Å³ per formula unit, formation energy -71 kcal/mol

---

BiGeNO7
Space group Pbca (No. 61), 80 atoms in the conventional cell
Cell: a = 5.098 Å, b = 18.039 Å, c = 11.874 Å
Ge ×8 at 0.0196 0.8121 0.6732; neighbours 4 O at 1.75–1.76 Å
Bi ×8 at 0.0372 0.1667 0.5874; neighbours 7 O at 2.14–2.83 Å
N ×8 at 0.9224 0.9313 0.1262; neighbours 3 O at 1.20–1.30 Å
O ×8 at 0.2854 0.2775 0.7829; neighbours 2 Ge at 1.75 Å, 1 Bi at 2.83 Å
O ×8 at 0.1476 0.7732 0.5502; neighbours 1 Ge at 1.75 Å, 2 Bi at 2.18–2.54 Å
O ×8 at 0.9780 0.9069 0.6419; neighbours 1 O at 1.51 Å, 1 Ge at 1.76 Å
O ×8 at 0.7041 0.9458 0.0806; neighbours 1 N at 1.26 Å, 1 Bi at 2.37 Å
O ×8 at 0.5856 0.9774 0.3531; neighbours 1 N at 1.20 Å
O ×8 at 0.0369 0.1383 0.8504; neighbours 1 N at 1.30 Å, 2 Bi at 2.70 Å
O ×8 at 0.2208 0.1136 0.4466; neighbours 1 O at 1.51 Å, 1 Bi at 2.14 Å
Volume 136.5 Å³ per formula unit, formation energy -185 kcal/mol

---

WIr
Space group Pmma (No. 51), 4 atoms in the conventional cell
Cell: a = 4.434 Å, b = 2.760 Å, c = 4.813 Å
Ir ×2 at 0.7500 0.5000 0.8243; neighbours 8 W at 2.71–2.79 Å, 4 Ir at 2.76–2.79 Å
W ×2 at 0.7500 0.0000 0.3274; neighbours 8 Ir at 2.71–2.79 Å, 10 W at 2.76–3.91 Å
Volume 29.5 Å³ per formula unit, formation energy -14 kcal/mol

---

AsN2F7
Space group Cm (No. 8), 100 atoms in the conventional cell
Cell: a = 9.014 Å, b = 5.724 Å, c = 24.909 Å, β = 91.09 °
As ×2 at 0.5020 0.5000 0.0994; neighbours 6 F at 1.72 Å
As ×2 at 0.5029 0.5000 0.2994; neighbours 6 F at 1.72 Å
As ×2 at 0.5038 0.5000 0.4994; neighbours 6 F at 1.72 Å
As ×2 at 0.5050 0.5000 0.6995; neighbours 6 F at 1.72 Å
As ×2 at 0.5037 0.5000 0.8995; neighbours 6 F at 1.72 Å
N ×2 at 0.8699 0.5000 0.0223; neighbours 1 N at 1.10 Å
N ×2 at 0.1341 0.5000 0.1772; neighbours 1 N at 1.10 Å
N ×2 at 0.0252 0.5000 0.1965; neighbours 1 N at 1.10 Å, 1 F at 1.24 Å
N ×2 at 0.9802 0.5000 0.4031; neighbours 1 N at 1.10 Å, 1 F at 1.24 Å
N ×2 at 0.8710 0.5000 0.4221; neighbours 1 N at 1.10 Å
N ×2 at 0.9817 0.5000 0.6033; neighbours 1 N at 1.10 Å, 1 F at 1.24 Å
N ×2 at 0.8725 0.5000 0.6223; neighbours 1 N at 1.10 Å
N ×2 at 0.9812 0.5000 0.8034; neighbours 1 N at 1.10 Å, 1 F at 1.24 Å
N ×2 at 0.8718 0.5000 0.8223; neighbours 1 N at 1.10 Å
N ×2 at 0.9791 0.5000 0.0033; neighbours 1 N at 1.10 Å, 1 F at 1.24 Å
F ×2 at 0.3819 0.5000 0.0449; neighbours 1 As at 1.72 Å
F ×4 at 0.1061 0.2148 0.0692; neighbours 1 As at 1.73 Å
F ×4 at 0.8980 0.2150 0.1295; neighbours 1 As at 1.73 Å
F ×2 at 0.6223 0.5000 0.1538; neighbours 1 As at 1.72 Å
F ×2 at 0.9023 0.5000 0.2180; neighbours 1 N at 1.24 Å
F ×2 at 0.3833 0.5000 0.2448; neighbours 1 As at 1.72 Å
F ×4 at 0.1073 0.2139 0.2691; neighbours 1 As at 1.73 Å
F ×4 at 0.8986 0.2142 0.3295; neighbours 1 As at 1.73 Å
F ×2 at 0.6227 0.5000 0.3538; neighbours 1 As at 1.72 Å
F ×2 at 0.1032 0.5000 0.3816; neighbours 1 N at 1.24 Å
F ×2 at 0.3833 0.5000 0.4450; neighbours 1 As at 1.72 Å
F ×4 at 0.1074 0.2148 0.4691; neighbours 1 As at 1.73 Å
F ×4 at 0.8994 0.2143 0.5297; neighbours 1 As at 1.73 Å
F ×2 at 0.6238 0.5000 0.5538; neighbours 1 As at 1.72 Å
F ×2 at 0.1046 0.5000 0.5817; neighbours 1 N at 1.24 Å
F ×2 at 0.3848 0.5000 0.6449; neighbours 1 As at 1.72 Å
F ×4 at 0.1088 0.2147 0.6693; neighbours 1 As at 1.73 Å
F ×4 at 0.9004 0.2143 0.7296; neighbours 1 As at 1.73 Å
F ×2 at 0.6247 0.5000 0.7540; neighbours 1 As at 1.72 Å
F ×2 at 0.1044 0.5000 0.7820; neighbours 1 N at 1.24 Å
F ×2 at 0.3840 0.5000 0.8448; neighbours 1 As at 1.72 Å
F ×4 at 0.1078 0.2147 0.8694; neighbours 1 As at 1.73 Å
F ×4 at 0.8987 0.2143 0.9295; neighbours 1 As at 1.73 Å
F ×2 at 0.6229 0.5000 0.9542; neighbours 1 As at 1.72 Å
F ×2 at 0.1023 0.5000 0.9818; neighbours 1 N at 1.24 Å
Volume 128.5 Å³ per formula unit, formation energy -313 kcal/mol

---

NaMgAl3S6O24
Space group P3 (No. 143), 105 atoms in the conventional cell
Cell: a = 8.063 Å, c = 21.610 Å
Na ×1 at 0.0000 0.0000 0.0008; neighbours 6 O at 2.38–2.47 Å
Na ×1 at 0.6667 0.3333 0.8321; neighbours 6 O at 2.49–2.65 Å
Na ×1 at 0.6667 0.3333 0.3320; neighbours 6 O at 2.42–2.45 Å
Mg ×1 at 0.0000 0.0000 0.3575; neighbours 6 O at 2.02–2.05 Å
Mg ×1 at 0.0000 0.0000 0.8554; neighbours 6 O at 1.99–2.03 Å
Mg ×1 at 0.6667 0.3333 0.9787; neighbours 6 O at 2.02–2.06 Å
Al ×1 at 0.0000 0.0000 0.6507; neighbours 6 O at 1.89 Å
Al ×1 at 0.0000 0.0000 0.1493; neighbours 6 O at 1.85–1.89 Å
Al ×1 at 0.6667 0.3333 0.6779; neighbours 6 O at 1.86 Å
Al ×1 at 0.6667 0.3333 0.1856; neighbours 6 O at 1.85–1.90 Å
Al ×1 at 0.6667 0.3333 0.4786; neighbours 6 O at 1.87–1.90 Å
Al ×1 at 0.3333 0.6667 0.0207; neighbours 6 O at 1.87–1.88 Å
Al ×1 at 0.3333 0.6667 0.5234; neighbours 6 O at 1.85–1.88 Å
Al ×1 at 0.3333 0.6667 0.3148; neighbours 6 O at 1.88 Å
Al ×1 at 0.3333 0.6667 0.8101; neighbours 6 O at 1.87–1.89 Å
S ×3 at 0.2947 0.0044 0.2517; neighbours 4 O at 1.45–1.48 Å
S ×3 at 0.2951 0.2924 0.7483; neighbours 4 O at 1.44–1.48 Å
S ×3 at 0.9550 0.3297 0.5822; neighbours 4 O at 1.46 Å
S ×3 at 0.9572 0.6290 0.0835; neighbours 4 O at 1.45–1.47 Å
S ×3 at 0.6179 0.6692 0.9167; neighbours 4 O at 1.45–1.47 Å
S ×3 at 0.6083 0.9533 0.4178; neighbours 4 O at 1.44–1.48 Å
O ×3 at 0.2350 0.0779 0.3030; neighbours 1 S at 1.45 Å, 1 Mg at 2.05 Å
O ×3 at 0.2228 0.1864 0.8051; neighbours 1 S at 1.44 Å, 1 Mg at 1.99 Å
O ×3 at 0.7793 0.9289 0.6991; neighbours 1 S at 1.47 Å, 1 Al at 1.89 Å
O ×3 at 0.8015 0.8090 0.1949; neighbours 1 S at 1.46 Å, 1 Al at 1.85 Å
O ×3 at 0.8863 0.4081 0.6307; neighbours 1 S at 1.47 Å, 1 Al at 1.86 Å
O ×3 at 0.8635 0.5253 0.1401; neighbours 1 S at 1.46 Å, 1 Al at 1.85 Å
O ×3 at 0.4330 0.2590 0.0316; neighbours 1 S at 1.45 Å, 1 Mg at 2.02 Å
O ×3 at 0.4573 0.1538 0.5252; neighbours 1 S at 1.46 Å, 1 Al at 1.87 Å
O ×3 at 0.5440 0.7216 0.9711; neighbours 1 S at 1.47 Å, 1 Al at 1.87 Å
O ×3 at 0.5076 0.8680 0.4754; neighbours 1 S at 1.46 Å, 1 Al at 1.85 Å
O ×3 at 0.1152 0.5904 0.3648; neighbours 1 S at 1.48 Å, 1 Al at 1.89 Å
O ×3 at 0.1591 0.4635 0.8593; neighbours 1 S at 1.47 Å, 1 Al at 1.87 Å
O ×3 at 0.0835 0.8475 0.4097; neighbours 1 S at 1.44 Å, 1 Mg at 2.02 Å
O ×3 at 0.9747 0.1765 0.9165; neighbours 1 S at 1.45 Å, 1 Mg at 2.03 Å, 1 Na at 2.38 Å
O ×3 at 0.9273 0.1428 0.5998; neighbours 1 S at 1.46 Å, 1 Al at 1.89 Å
O ×3 at 0.0272 0.8344 0.0933; neighbours 1 S at 1.47 Å, 1 Al at 1.89 Å, 1 Na at 2.47 Å
O ×3 at 0.7297 0.1894 0.7306; neighbours 1 S at 1.48 Å, 1 Al at 1.87 Å, 1 Na at 2.65 Å
O ×3 at 0.6366 0.4990 0.2414; neighbours 1 S at 1.48 Å, 1 Al at 1.90 Å, 1 Na at 2.45 Å
O ×3 at 0.5733 0.4699 0.9195; neighbours 1 S at 1.46 Å, 1 Mg at 2.06 Å, 1 Na at 2.49 Å
O ×3 at 0.6784 0.1606 0.4217; neighbours 1 S at 1.48 Å, 1 Al at 1.90 Å, 1 Na at 2.42 Å
O ×3 at 0.3973 0.5187 0.0723; neighbours 1 S at 1.46 Å, 1 Al at 1.88 Å
O ×3 at 0.3053 0.8416 0.5732; neighbours 1 S at 1.46 Å, 1 Al at 1.88 Å
O ×3 at 0.2652 0.8129 0.2641; neighbours 1 S at 1.46 Å, 1 Al at 1.88 Å
O ×3 at 0.3627 0.4964 0.7572; neighbours 1 S at 1.46 Å, 1 Al at 1.89 Å
Volume 405.6 Å³ per formula unit, formation energy -1749 kcal/mol